Crystal structure (computed, machine-learned potential, ±3 kJ/mol per atom)

### Li4Cu3Fe2O10
Space group P-1 (No. 2), 19 atoms in the conventional cell
Cell: a = 4.992 Å, b = 5.280 Å, c = 7.683 Å, α = 103.09 °, β = 105.34 °, γ = 104.35 °
Li ×2 at 0.2155 0.9130 0.4032; neighbours 6 O at 2.01–2.28 Å
Li ×2 at 0.4079 0.3035 0.7689; neighbours 6 O at 2.00–2.41 Å
Fe ×2 at 0.1065 0.6672 0.6818; neighbours 5 O at 1.78–2.05 Å
Cu ×1 at 0.0000 0.5000 0.0000; neighbours 6 O at 1.90–2.23 Å
Cu ×2 at 0.7037 0.8966 0.8936; neighbours 5 O at 1.82–2.39 Å
O ×2 at 0.0434 0.1339 0.8878; neighbours 3 Cu at 1.86–2.02 Å, 2 Li at 2.19–2.32 Å
O ×2 at 0.3731 0.6731 0.9060; neighbours 2 Cu at 1.82–2.23 Å, 1 Fe at 1.87 Å, 2 Li at 2.07–2.41 Å
O ×2 at 0.1151 0.2980 0.5293; neighbours 2 Fe at 1.78–2.05 Å, 3 Li at 2.01–2.28 Å
O ×2 at 0.4437 0.9302 0.6850; neighbours 1 Cu at 1.85 Å, 1 Fe at 1.89 Å, 3 Li at 2.00–2.13 Å
O ×2 at 0.1899 0.5009 0.2494; neighbours 1 Fe at 1.80 Å, 2 Cu at 1.90–2.39 Å, 2 Li at 2.07–2.18 Å
Volume 179.7 Å³ per formula unit, formation energy -2510 kJ/mol

---

Crystal structures (±0.05 eV per atom)

Li5Ni3Fe2O10
Space group P-1 (No. 2), 20 atoms in the conventional cell
Cell: a = 4.999 Å, b = 5.014 Å, c = 7.598 Å, α = 103.24 °, β = 108.41 °, γ = 99.29 °
Li ×2 at 0.0747 0.7851 0.5877; neighbours 6 O at 2.02–2.32 Å
Li ×2 at 0.7120 0.5934 0.2129; neighbours 6 O at 2.00–2.31 Å
Li ×1 at 0.5000 0.5000 0.5000; neighbours 6 O at 2.04–2.16 Å
Fe ×2 at 0.3007 0.8934 0.3109; neighbours 6 O at 1.93–2.10 Å
Ni ×1 at 0.5000 0.0000 0.0000; neighbours 6 O at 1.89–2.06 Å
Ni ×2 at 0.1014 0.2974 0.0992; neighbours 6 O at 1.88–2.15 Å
O ×2 at 0.9009 0.9352 0.1365; neighbours 3 Ni at 1.90–2.06 Å, 1 Fe at 2.09 Å, 2 Li at 2.11–2.19 Å
O ×2 at 0.2769 0.6707 0.0386; neighbours 3 Ni at 1.90–2.15 Å, 1 Fe at 2.07 Å, 2 Li at 2.08–2.31 Å
O ×2 at 0.6926 0.8638 0.4495; neighbours 2 Fe at 1.93–1.96 Å, 4 Li at 2.02–2.09 Å
O ×2 at 0.5340 0.7696 0.7770; neighbours 2 Ni at 1.89 Å, 3 Li at 2.06–2.32 Å, 1 Fe at 2.10 Å
O ×2 at 0.1079 0.5359 0.3319; neighbours 1 Ni at 1.88 Å, 1 Fe at 1.96 Å, 4 Li at 2.00–2.13 Å
Volume 170.1 Å³ per formula unit, formation energy -33.97 eV per formula unit

FeCo3
Space group Pm-3m (No. 221), 4 atoms in the conventional cell
Cell: a = 3.533 Å
Fe ×1 at 0.5000 0.5000 0.5000; neighbours 12 Co at 2.50 Å, 6 Fe at 3.53 Å
Co ×3 at 0.0000 0.0000 0.5000; neighbours 4 Fe at 2.50 Å, 8 Co at 2.50 Å
Volume 44.1 Å³ per formula unit, formation energy -0.07 eV per formula unit